## Relaxed crystal structures (calculated, from a machine-learned potential, ±0.04 eV per atom)

### NaTiAsO5
Space group P2_1/c (No. 14), 32 atoms in the conventional cell
Cell: a = 6.676 Å, b = 8.745 Å, c = 7.222 Å, β = 114.78 °
Na ×4 at 0.7459 0.4217 0.7281
Ti ×4 at 0.2464 0.2409 0.5227
As ×4 at 0.7491 0.0664 0.7481
O ×4 at 0.5546 0.1799 0.5797
O ×4 at 0.9332 0.1872 0.9124
O ×4 at 0.6497 0.9572 0.8831
O ×4 at 0.8606 0.9606 0.6214
O ×4 at 0.2489 0.1825 0.7482
Volume 95.7 Å³ per formula unit, formation energy -19.10 eV per formula unit

### Cu3Ta14S24
Space group P1 (No. 1), 41 atoms in the conventional cell
Cell: a = 6.613 Å, b = 8.729 Å, c = 12.952 Å, α = 92.36 °, β = 97.79 °, γ = 101.32 °
Ta ×1 at 0.0588 0.0228 0.2410
Ta ×1 at 0.4058 0.3620 0.2443
Ta ×1 at 0.5689 0.0278 0.2404
Ta ×1 at 0.8518 0.3506 0.0007
Ta ×1 at 0.8968 0.3617 0.2466
Ta ×1 at 0.7271 0.7000 0.2467
Ta ×1 at 0.7664 0.3054 0.7534
Ta ×1 at 0.2319 0.6931 0.2467
Ta ×1 at 0.2736 0.3014 0.7535
Ta ×1 at 0.0998 0.6381 0.7543
Ta ×1 at 0.1489 0.6494 0.0004
Ta ×1 at 0.4340 0.9733 0.7587
Ta ×1 at 0.5969 0.6374 0.7564
Ta ×1 at 0.9377 0.9760 0.7591
Cu ×1 at 0.7951 0.7199 0.4657
Cu ×1 at 0.2041 0.2864 0.5336
Cu ×1 at 0.3772 0.9450 0.5340
S ×1 at 0.1699 0.0640 0.6316
S ×1 at 0.2513 0.0977 0.8797
S ×1 at 0.5194 0.4080 0.6303
S ×1 at 0.6839 0.0715 0.6340
S ×1 at 0.5812 0.4306 0.8790
S ×1 at 0.7497 0.0995 0.8820
S ×1 at 0.5878 0.2387 0.1174
S ×1 at 0.6564 0.2608 0.3668
S ×1 at 0.8423 0.7397 0.6370
S ×1 at 0.0056 0.4060 0.6312
S ×1 at 0.9104 0.7624 0.8798
S ×1 at 0.0923 0.4225 0.8762
S ×1 at 0.9070 0.5774 0.1241
S ×1 at 0.0893 0.2383 0.1216
S ×1 at 0.9931 0.5946 0.3697
S ×1 at 0.1570 0.2601 0.3626
S ×1 at 0.3414 0.7314 0.6334
S ×1 at 0.4117 0.7618 0.8816
S ×1 at 0.2497 0.8998 0.1186
S ×1 at 0.4188 0.5690 0.1217
S ×1 at 0.3233 0.9316 0.3627
S ×1 at 0.4811 0.5917 0.3699
S ×1 at 0.7487 0.9013 0.1188
S ×1 at 0.8243 0.9394 0.3681
Volume 724.7 Å³ per formula unit, formation energy -48.30 eV per formula unit

### Na2UI6
Space group P1 (No. 1), 27 atoms in the conventional cell
Cell: a = 7.701 Å, b = 8.219 Å, c = 19.107 Å, α = 93.11 °, β = 90.18 °, γ = 117.92 °
Na ×1 at 0.3453 0.6808 0.1556
Na ×1 at 0.2242 0.4483 0.4459
Na ×1 at 0.0931 0.1889 0.2247
Na ×1 at 0.8961 0.7885 0.7783
Na ×1 at 0.7754 0.5506 0.5578
Na ×1 at 0.4503 0.9030 0.8883
U ×1 at 0.0090 0.0035 0.9996
U ×1 at 0.6556 0.3248 0.3339
U ×1 at 0.3360 0.6696 0.6674
I ×1 at 0.6491 0.9902 0.2604
I ×1 at 0.5744 0.7703 0.0200
I ×1 at 0.0759 0.8608 0.1342
I ×1 at 0.5514 0.4316 0.1994
I ×1 at 0.0906 0.5468 0.3030
I ×1 at 0.3220 0.3343 0.5897
I ×1 at 0.9924 0.3178 0.0829
I ×1 at 0.2307 0.0996 0.3669
I ×1 at 0.7658 0.2106 0.4668
I ×1 at 0.2323 0.7885 0.5337
I ×1 at 0.7642 0.8944 0.6365
I ×1 at 0.9989 0.6707 0.9215
I ×1 at 0.6767 0.6618 0.4110
I ×1 at 0.9076 0.4441 0.6974
I ×1 at 0.4384 0.5511 0.8001
I ×1 at 0.9099 0.1303 0.8672
I ×1 at 0.4325 0.2264 0.9783
I ×1 at 0.3488 0.0060 0.7428
Volume 355.5 Å³ per formula unit, formation energy -11.55 eV per formula unit


## Relaxed crystal structures (±0.03 eV per atom)

RbLuS2
Space group R-3m (No. 166), 12 atoms in the conventional cell
Cell: a = 3.957 Å, c = 22.692 Å
Rb ×3 at 0.6667 0.3333 0.3333
Lu ×3 at 0.0000 0.0000 0.5000
S ×6 at 0.6667 0.3333 0.5638
Volume 102.6 Å³ per formula unit, formation energy -8.55 eV per formula unit
Same arrangement of atoms: RbSmO2, KScO2, RbNdS2

Ni6Se5
Space group Pca2_1 (No. 29), 88 atoms in the conventional cell
Cell: a = 6.812 Å, b = 17.022 Å, c = 11.802 Å
Ni ×4 at 0.1277 0.4961 0.6524
Ni ×4 at 0.6168 0.5748 0.4583
Ni ×4 at 0.8682 0.4276 0.9618
Ni ×4 at 0.3771 0.6211 0.2818
Ni ×4 at 0.3737 0.8763 0.7332
Ni ×4 at 0.1371 0.7200 0.1921
Ni ×4 at 0.3661 0.9302 0.0428
Ni ×4 at 0.6174 0.9948 0.3564
Ni ×4 at 0.3770 0.2248 0.3256
Ni ×4 at 0.1272 0.7728 0.9901
Ni ×4 at 0.1117 0.0761 0.5501
Ni ×4 at 0.1095 0.2763 0.1888
Se ×4 at 0.1108 0.2973 0.3854
Se ×4 at 0.1305 0.8070 0.6264
Se ×4 at 0.8742 0.7990 0.1294
Se ×4 at 0.6282 0.4042 0.1130
Se ×4 at 0.6249 0.9933 0.1525
Se ×4 at 0.6178 0.5991 0.1088
Se ×4 at 0.6269 0.9007 0.9028
Se ×4 at 0.3620 0.8998 0.3881
Se ×4 at 0.6381 0.3004 0.3875
Se ×4 at 0.1257 0.4908 0.8553
Volume 171.1 Å³ per formula unit, formation energy -4.15 eV per formula unit